Crystal structure (calculated, from a machine-learned potential, ±0.03 eV per atom)

CaNi2O4
Space group Pbcm (No. 57), 28 atoms in the conventional cell
Cell: a = 3.069 Å, b = 9.641 Å, c = 9.430 Å
Ca ×4 at 0.2885 0.1471 0.7500
Ni ×8 at 0.7669 0.3914 0.5694
O ×8 at 0.2225 0.5198 0.8935
O ×4 at 0.3742 0.2500 0.0000
O ×4 at 0.7874 0.1859 0.2500
Volume 69.7 Å³ per formula unit, formation energy -11.82 eV per formula unit


Crystal structures (±0.05 eV per atom)

Na5Al3NbSiP5O24
Space group P1 (No. 1), 117 atoms in the conventional cell
Cell: a = 8.531 Å, b = 8.532 Å, c = 21.344 Å, α = 89.98 °, β = 89.96 °, γ = 60.12 °
Na: neighbours 6 to 8 O at 2.21–3.00 Å
Nb: neighbours 6 O at 1.84–2.02 Å
Al: neighbours 6 O at 1.78–2.08 Å
Si: neighbours 4 O at 1.57–1.68 Å
P: neighbours 4 O at 1.50–1.58 Å
O: neighbours 0 to 1 P at 1.50–1.58 Å, 0 to 1 Al at 1.78–2.08 Å, 0 to 3 Na at 2.21–3.00 Å, 0 to 1 Si at 1.57–1.68 Å, 0 to 1 Nb at 1.84–2.02 Å
Volume 449.0 Å³ per formula unit, formation energy -110.06 eV per formula unit

MoTe2
Space group P-3m1 (No. 164), 12 atoms in the conventional cell
Cell: a = 3.508 Å, c = 37.291 Å
Te ×2 at 0.3333 0.6667 0.8581
Te ×2 at 0.3333 0.6667 0.2319
Te ×2 at 0.6667 0.3333 0.6713
Te ×2 at 0.6667 0.3333 0.0450
Mo ×2 at 0.3333 0.6667 0.7196
Mo ×2 at 0.3333 0.6667 0.0934
Volume 99.3 Å³ per formula unit, formation energy -0.95 eV per formula unit

CaLa2ZrO6
Space group Fm-3m (No. 225), 40 atoms in the conventional cell
Cell: a = 8.339 Å
Ca ×4 at 0.5000 0.0000 0.0000
La ×8 at 0.2500 0.2500 0.7500
Zr ×4 at 0.0000 0.0000 0.0000
O ×24 at 0.2568 0.0000 0.5000
Volume 144.9 Å³ per formula unit, formation energy -33.24 eV per formula unit

LiMnPO4
Space group P2_1/c (No. 14), 56 atoms in the conventional cell
Cell: a = 8.489 Å, b = 4.882 Å, c = 16.103 Å, β = 101.85 °
Li ×4 at 0.1720 0.0662 0.0608
Li ×4 at 0.6035 0.4847 0.8270
Mn ×4 at 0.6778 0.4942 0.0038
Mn ×4 at 0.1221 0.9368 0.8170
P ×4 at 0.4498 0.9886 0.8823
P ×4 at 0.9638 0.4140 0.8874
O ×4 at 0.6040 0.8153 0.9026
O ×4 at 0.8033 0.3203 0.9076
O ×4 at 0.3155 0.8496 0.9198
O ×4 at 0.4775 0.2827 0.9184
O ×4 at 0.3781 0.0061 0.7871
O ×4 at 0.9666 0.7252 0.8800
O ×4 at 0.1059 0.2979 0.9524
O ×4 at 0.9809 0.2885 0.8011
Volume 81.7 Å³ per formula unit, formation energy -17.81 eV per formula unit

HoFe11TiN
Space group Imm2 (No. 44), 28 atoms in the conventional cell
Cell: a = 4.772 Å, b = 8.617 Å, c = 8.555 Å
Ho ×2 at 0.0000 0.5000 0.0066
Ti ×2 at 0.0000 0.5000 0.6347
Fe ×8 at 0.7510 0.2521 0.2507
Fe ×2 at 0.5000 0.5000 0.2259
Fe ×2 at 0.5000 0.5000 0.7776
Fe ×4 at 0.0000 0.2214 0.4976
Fe ×2 at 0.0000 0.5000 0.3564
Fe ×4 at 0.5000 0.6411 0.4996
N ×2 at 0.5000 0.5000 0.0016
Volume 175.9 Å³ per formula unit, formation energy -2.12 eV per formula unit

Ti4O7
Space group P-1 (No. 2), 22 atoms in the conventional cell
Cell: a = 5.574 Å, b = 6.877 Å, c = 7.103 Å, α = 64.30 °, β = 71.13 °, γ = 75.17 °
Ti ×2 at 0.6950 0.5984 0.2616
Ti ×2 at 0.6743 0.6031 0.7609
Ti ×2 at 0.2102 0.8718 0.4108
Ti ×2 at 0.2232 0.8706 0.9101
O ×2 at 0.1071 0.9703 0.1531
O ×2 at 0.5884 0.8815 0.2650
O ×2 at 0.8529 0.8353 0.5830
O ×2 at 0.3218 0.7195 0.7006
O ×2 at 0.5276 0.6684 0.0250
O ×2 at 0.0367 0.6035 0.1300
O ×2 at 0.2948 0.5531 0.4347
Volume 115.0 Å³ per formula unit, formation energy -35.33 eV per formula unit

Mg14YFe
Space group Amm2 (No. 38), 32 atoms in the conventional cell
Cell: a = 10.214 Å, b = 6.228 Å, c = 11.316 Å
Y ×2 at 0.5000 0.5000 0.6808
Mg ×2 at 0.0000 0.5000 0.6660
Mg ×2 at 0.0000 0.0000 0.6687
Mg ×4 at 0.5000 0.7586 0.4315
Mg ×4 at 0.0000 0.7453 0.4174
Mg ×8 at 0.2524 0.7533 0.5811
Mg ×4 at 0.2408 0.0000 0.3330
Mg ×4 at 0.2752 0.5000 0.3192
Fe ×2 at 0.5000 0.0000 0.6584
Volume 359.9 Å³ per formula unit, formation energy 1.03 eV per formula unit

MoWTeSeS2
Space group P3m1 (No. 156), 12 atoms in the conventional cell
Cell: a = 3.265 Å, c = 34.329 Å
Te ×1 at 0.0000 0.0000 0.7157
Te ×1 at 0.0000 0.0000 0.6045
Mo ×1 at 0.0000 0.0000 0.4608
Mo ×1 at 0.3333 0.6667 0.2791
W ×1 at 0.0000 0.0000 0.1028
W ×1 at 0.3333 0.6667 0.6602
Se ×1 at 0.3333 0.6667 0.4122
Se ×1 at 0.3333 0.6667 0.5095
S ×1 at 0.0000 0.0000 0.3236
S ×1 at 0.3333 0.6667 0.0582
S ×1 at 0.3333 0.6667 0.1474
S ×1 at 0.0000 0.0000 0.2347
Volume 158.5 Å³ per formula unit, formation energy -3.66 eV per formula unit